Relaxed crystal structure (calculated, ±0.03 eV/atom)

### Mg2Ta4Si3S6O36
Space group Cc (No. 9), 204 atoms in the conventional cell
Cell: a = 14.937 Å, b = 8.660 Å, c = 22.224 Å, β = 90.05 °
Mg ×4 at 0.9981 0.0113 0.6379; neighbours 6 O at 1.90–2.15 Å
Mg ×4 at 0.8298 0.5053 0.3102; neighbours 6 O at 1.92–2.18 Å
Ta ×4 at 0.9991 0.0024 0.3565; neighbours 6 O at 1.83–2.12 Å
Ta ×4 at 0.8312 0.5127 0.0223; neighbours 6 O at 1.83–2.18 Å
Ta ×4 at 0.1665 0.5087 0.9775; neighbours 6 O at 1.82–2.16 Å
Ta ×4 at 0.1621 0.4997 0.6941; neighbours 6 O at 1.82–2.06 Å
Si ×4 at 0.8308 0.2209 0.4138; neighbours 4 O at 1.54–1.67 Å
Si ×4 at 0.6999 0.6401 0.4107; neighbours 4 O at 1.54–1.66 Å
Si ×4 at 0.0153 0.6345 0.0871; neighbours 4 O at 1.54–1.69 Å
S ×4 at 0.9999 0.7184 0.7456; neighbours 4 O at 1.42–1.53 Å
S ×4 at 0.1405 0.1442 0.7465; neighbours 4 O at 1.43–1.54 Å
S ×4 at 0.8590 0.1460 0.7478; neighbours 4 O at 1.43–1.51 Å
S ×4 at 0.9749 0.6417 0.4154; neighbours 4 O at 1.42–1.48 Å
S ×4 at 0.1683 0.2092 0.0857; neighbours 4 O at 1.42–1.49 Å
S ×4 at 0.3070 0.6475 0.0854; neighbours 4 O at 1.42–1.50 Å
O ×4 at 0.0006 0.8035 0.6906; neighbours 1 S at 1.43 Å, 1 Mg at 2.15 Å
O ×4 at 0.0983 0.1067 0.6905; neighbours 1 S at 1.43 Å, 1 Mg at 2.07 Å
O ×4 at 0.4065 0.5833 0.6974; neighbours 1 S at 1.43 Å, 1 Mg at 2.00 Å
O ×4 at 0.0141 0.1745 0.2977; neighbours 1 S at 1.50 Å, 1 Ta at 2.00 Å
O ×4 at 0.3936 0.4245 0.3046; neighbours 1 S at 1.49 Å, 1 Ta at 2.07 Å
O ×4 at 0.0761 0.8647 0.2970; neighbours 1 S at 1.48 Å, 1 Ta at 2.12 Å
O ×4 at 0.8106 0.3265 0.3599; neighbours 1 Si at 1.54 Å, 1 Mg at 1.92 Å
O ×4 at 0.9486 0.5597 0.3628; neighbours 1 S at 1.42 Å, 1 Mg at 2.18 Å
O ×4 at 0.7650 0.6547 0.3573; neighbours 1 Si at 1.54 Å, 1 Mg at 1.93 Å
O ×4 at 0.8558 0.6850 0.9775; neighbours 1 Si at 1.67 Å, 1 Ta at 1.83 Å
O ×4 at 0.7371 0.4445 0.9716; neighbours 1 Si at 1.64 Å, 1 Ta at 1.89 Å
O ×4 at 0.9157 0.3761 0.9676; neighbours 1 S at 1.47 Å, 1 Ta at 2.12 Å
O ×4 at 0.1619 0.3003 0.0311; neighbours 1 S at 1.45 Å, 1 Ta at 2.16 Å
O ×4 at 0.2716 0.5595 0.0333; neighbours 1 S at 1.48 Å, 1 Ta at 2.05 Å
O ×4 at 0.0874 0.5830 0.0362; neighbours 1 Si at 1.63 Å, 1 Ta at 1.87 Å
O ×4 at 0.1781 0.6891 0.6392; neighbours 1 S at 1.49 Å, 1 Ta at 2.06 Å
O ×4 at 0.0680 0.4336 0.6490; neighbours 1 Si at 1.69 Å, 1 Ta at 1.82 Å
O ×4 at 0.2530 0.3971 0.6394; neighbours 1 S at 1.50 Å, 1 Ta at 2.03 Å
O ×4 at 0.0948 0.8941 0.5914; neighbours 1 S at 1.42 Å, 1 Mg at 2.05 Å
O ×4 at 0.9937 0.1919 0.5898; neighbours 1 Si at 1.54 Å, 1 Mg at 1.90 Å
O ×4 at 0.8990 0.8894 0.5935; neighbours 1 S at 1.42 Å, 1 Mg at 2.07 Å
O ×4 at 0.9210 0.1123 0.4029; neighbours 1 Si at 1.66 Å, 1 Ta at 1.83 Å
O ×4 at 0.9806 0.8107 0.4053; neighbours 1 S at 1.48 Å, 1 Ta at 2.00 Å
O ×4 at 0.6033 0.5544 0.3952; neighbours 1 Si at 1.66 Å, 1 Ta at 1.83 Å
O ×4 at 0.9239 0.3781 0.2548; neighbours 1 S at 1.42 Å, 1 Mg at 2.17 Å
O ×4 at 0.8618 0.6887 0.2507; neighbours 1 S at 1.43 Å, 1 Mg at 2.12 Å
O ×4 at 0.7208 0.4409 0.2568; neighbours 1 S at 1.43 Å, 1 Mg at 2.09 Å
O ×4 at 0.7545 0.6216 0.0833; neighbours 1 S at 1.49 Å, 1 Ta at 2.01 Å
O ×4 at 0.7919 0.3117 0.0753; neighbours 1 S at 1.46 Å, 1 Ta at 2.18 Å
O ×4 at 0.9297 0.5209 0.0760; neighbours 1 Si at 1.63 Å, 1 Ta at 1.89 Å
O ×4 at 0.2520 0.3974 0.9326; neighbours 1 Si at 1.62 Å, 1 Ta at 1.89 Å
O ×4 at 0.1686 0.6873 0.9345; neighbours 1 Si at 1.65 Å, 1 Ta at 1.82 Å
O ×4 at 0.0666 0.4059 0.9323; neighbours 1 S at 1.48 Å, 1 Ta at 2.01 Å
O ×4 at 0.0848 0.6202 0.7479; neighbours 1 S at 1.53 Å, 1 Ta at 1.96 Å
O ×4 at 0.1646 0.3174 0.7451; neighbours 1 S at 1.54 Å, 1 Ta at 1.94 Å
O ×4 at 0.2637 0.5899 0.7433; neighbours 1 S at 1.51 Å, 1 Ta at 2.03 Å
Volume 718.7 Å³ per formula unit, formation energy -2.320 eV/atom

---

Relaxed crystal structures (±0.05 eV per atom)

### Na12Mg2Ta10Si15S3O72
Space group P1 (No. 1), 114 atoms in the conventional cell
Cell: a = 8.803 Å, b = 8.827 Å, c = 22.294 Å, α = 89.72 °, β = 89.85 °, γ = 60.12 °
Na: neighbours 5 to 8 O at 2.20–3.05 Å
Mg: neighbours 5 to 6 O at 1.99–2.49 Å
Ta: neighbours 6 O at 1.85–2.24 Å
Si: neighbours 4 O at 1.56–1.69 Å
S: neighbours 4 O at 1.44–1.49 Å
O: neighbours 0 to 1 Si at 1.56–1.69 Å, 0 to 1 Ta at 1.85–2.24 Å, 0 to 1 S at 1.44–1.49 Å, 0 to 3 Na at 2.20–3.05 Å, 0 to 1 Mg at 1.99–2.49 Å
Volume 1502.0 Å³ per formula unit, formation energy -322.66 eV per formula unit

### PbCl4
Space group C2/c (No. 15), 20 atoms in the conventional cell
Cell: a = 11.897 Å, b = 5.285 Å, c = 10.424 Å, β = 116.34 °
Pb ×4 at 0.0000 0.7455 0.7500; neighbours 4 Cl at 2.37 Å
Cl ×8 at 0.8700 0.0029 0.8141; neighbours 1 Pb at 2.37 Å
Cl ×8 at 0.8696 0.5110 0.0541; neighbours 1 Pb at 2.37 Å
Volume 146.8 Å³ per formula unit, formation energy -3.59 eV per formula unit

### CoAs
Space group P6_3/mmc (No. 194), 4 atoms in the conventional cell
Cell: a = 3.551 Å, c = 5.006 Å
Co ×2 at 0.0000 0.0000 0.5000; neighbours 6 As at 2.40 Å, 2 Co at 2.50 Å
As ×2 at 0.6667 0.3333 0.2500; neighbours 6 Co at 2.40 Å
Volume 27.3 Å³ per formula unit, formation energy -0.63 eV per formula unit
Same arrangement of atoms: CrSb, VSb, MnBi

---

Na3ZTaSi2PO12 in Cc (No. 9): Z = Al, Ga and In (±0.7 kcal/mol per atom)

| compound | a (Å) | b (Å) | c (Å) | β (°) | volume per formula unit (Å³) | Z–O distance (Å) | formation energy from the elements (kcal/mol) |
| --- | --- | --- | --- | --- | --- | --- | --- |
| Na3AlTaSi2PO12 | 15.096 | 8.784 | 8.854 | 125.9 | 237.7 | 1.80 | -1334 |
| Na3GaTaSi2PO12 | 15.171 | 8.851 | 8.908 | 125.9 | 242.3 | 1.84 | -1261 |
| Na3InTaSi2PO12 | 15.450 | 8.977 | 9.040 | 125.7 | 254.4 | 1.98 | -1238 |